## Crystal structures of NaAsO3 (calculated, ±0.8 kcal/mol)

1) P-1, 69.5 Å³ per formula unit, energy above the lowest 0.0 kcal/mol
   Na: 6 O at 2.27–2.62 Å
   As: 4 O at 1.63–1.76 Å
   O: 1 to 2 As at 1.63–1.76 Å, 0 to 3 Na at 2.27–2.62 Å

2) Pm-3m, 46.6 Å³ per formula unit, energy above the lowest 34.9 kcal/mol
   Na: 12 O at 2.54 Å
   As: 6 O at 1.80 Å
   O: 2 As at 1.80 Å, 4 Na at 2.54 Å

* * *

## Crystal structures of NaAuI4O12 (±12 kJ/mol)

a) P1, 272.5 Å³ per formula unit, relative energy 14.4 kJ/mol; a = 5.451 Å, b = 6.951 Å, c = 8.158 Å, α = 105.9 °, β = 95.5 °, γ = 110.3 °
   Na: 8 O at 2.48–2.93 Å
   Au: 4 O at 1.97 Å
   I: 3 O at 1.79–1.90 Å
   O: 1 I at 1.79–1.90 Å, 0 to 1 Na at 2.48–2.93 Å, 0 to 1 Au at 1.97 Å
b) P2_1/c, 263.8 Å³ per formula unit, relative energy 0.0 kJ/mol; a = 10.991 Å, b = 4.335 Å, c = 12.375 Å, β = 116.5 °
   Na: 6 O at 2.36–2.39 Å
   Au: 4 O at 1.99 Å
   I: 3 to 4 O at 1.78–2.39 Å
   O: 1 to 2 I at 1.78–2.39 Å, 0 to 1 Au at 1.99 Å, 0 to 1 Na at 2.36–2.39 Å

* * *

## Crystal structures of NaB3H8 (±8 kJ/mol)

a) Pmmn, 102.1 Å³ per formula unit, energy above the lowest 4.1 kJ/mol; a = 4.589 Å, b = 7.545 Å, c = 5.900 Å; origin choice 2
   Na (0.250, 0.250, 0.950): 10 H at 2.31–2.72 Å, 6 B at 3.05–3.12 Å
   B (0.750, 0.250, 0.516): 4 H at 1.20–1.43 Å, 2 B at 1.78 Å
   B (0.250, 0.632, 0.746): 3 H at 1.20–1.26 Å, 2 B at 1.78 Å, 3 Na at 3.05–3.12 Å
   H (0.250, 0.567, 0.549): 2 B at 1.26–1.43 Å
   H (0.528, 0.250, 0.622): 1 B at 1.20 Å, 1 Na at 2.32 Å
   H (0.971, 0.431, 0.179): 1 B at 1.20 Å, 2 Na at 2.31–2.72 Å
b) Pmn2_1, 97.6 Å³ per formula unit, energy above the lowest 0.0 kJ/mol; a = 7.629 Å, b = 5.765 Å, c = 4.440 Å
   Na (0.500, 0.067, 0.595): 11 H at 2.28–2.89 Å, 7 B at 3.00–3.11 Å
   B (0.383, 0.748, 0.090): 3 H at 1.20–1.26 Å, 2 B at 1.78 Å, 3 Na at 3.00–3.11 Å
   B (0.500, 0.495, 0.203): 4 H at 1.20–1.43 Å, 2 B at 1.78 Å, 1 Na at 3.02 Å
   H (0.326, 0.772, 0.839): 1 B at 1.20 Å, 2 Na at 2.41–2.89 Å
   H (0.318, 0.872, 0.277): 1 B at 1.20 Å, 2 Na at 2.28–2.58 Å
   H (0.320, 0.553, 0.159): 2 B at 1.26–1.43 Å
   H (0.500, 0.461, 0.469): 1 B at 1.20 Å, 1 Na at 2.34 Å
   H (0.500, 0.324, 0.047): 1 B at 1.20 Å, 2 Na at 2.49–2.85 Å

* * *

## Crystal structures of NaB3O5 (±6 kJ/mol)

A) P2_1/c, 98.5 Å³ per formula unit, energy above the lowest 0.0 kJ/mol
   Na: 5 to 6 O at 2.23–2.71 Å
   B: 3 to 4 O at 1.35–1.51 Å
   O: 2 B at 1.35–1.51 Å, 0 to 2 Na at 2.23–2.71 Å
B) P2_1/c, 98.2 Å³ per formula unit, energy above the lowest 0.5 kJ/mol
   Na: 6 to 7 O at 2.22–3.04 Å
   B: 3 to 4 O at 1.34–1.50 Å
   O: 2 B at 1.34–1.50 Å, 1 to 2 Na at 2.22–3.04 Å

* * *

## Crystal structures of NaBO7 (±1.4 kcal/mol)

A) P-1, 116.3 Å³ per formula unit, energy above the lowest 45.8 kcal/mol; a = 3.846 Å, b = 7.099 Å, c = 9.049 Å, α = 73.3 °, β = 80.1 °, γ = 83.9 °
   Na: 4 to 10 O at 2.26–3.00 Å
   B: 3 O at 1.29–1.44 Å
   O: 0 to 2 O at 1.25–1.44 Å, 0 to 1 B at 1.29–1.44 Å, 0 to 2 Na at 2.26–3.00 Å

B) P1, 146.3 Å³ per formula unit, energy above the lowest 0.0 kcal/mol; a = 6.661 Å, b = 7.263 Å, c = 7.326 Å, α = 99.6 °, β = 114.5 °, γ = 106.4 °
   Na: 6 to 7 O at 2.16–2.94 Å
   B: 3 O at 1.30–1.42 Å
   O: 0 to 1 B at 1.30–1.42 Å, 0 to 1 O at 1.20–1.46 Å, 0 to 2 Na at 2.16–2.94 Å

* * *

## Crystal structures of NaBa3BiO6 (±7 kJ/mol)

a) R-3c, 186.4 Å³ per formula unit, relative energy 0.0 kJ/mol
   Ba: 8 O at 2.64–3.02 Å
   Na: 6 O at 2.47 Å
   Bi: 6 O at 2.11 Å
   O: 1 Bi at 2.11 Å, 1 Na at 2.47 Å, 4 Ba at 2.64–3.02 Å
b) P1, 225.2 Å³ per formula unit, relative energy 360.5 kJ/mol
   Ba: 5 to 7 O at 2.41–3.15 Å
   Na: 4 O at 2.22–2.48 Å
   Bi: 3 O at 1.99–2.18 Å
   O: 0 to 2 Na at 2.22–2.48 Å, 1 to 4 Ba at 2.41–3.15 Å, 0 to 2 Bi at 1.99–2.18 Å, 0 to 1 O at 1.49–1.52 Å